# Relaxed crystal structures (computed, ±1.2 kcal/mol per atom)

### Mg3Ag4In
Space group R-3m (No. 166), 24 atoms in the conventional cell
Cell: a = 4.660 Å, c = 22.932 Å
Mg ×6 at 0.3333 0.6667 0.4167; neighbours 8 Ag at 2.82–2.92 Å, 3 Mg at 3.30 Å, 3 In at 3.30 Å
Mg ×3 at 0.0000 0.0000 0.5000; neighbours 8 Ag at 2.82–2.84 Å, 6 Mg at 3.30 Å
In ×3 at 0.3333 0.6667 0.6667; neighbours 8 Ag at 2.87–2.91 Å, 6 Mg at 3.30 Å
Ag ×6 at 0.6667 0.3333 0.4602; neighbours 7 Mg at 2.82–2.87 Å, 1 In at 2.91 Å, 6 Ag at 3.25–3.30 Å
Ag ×6 at 0.0000 0.0000 0.6228; neighbours 5 Mg at 2.82–2.92 Å, 3 In at 2.87 Å, 6 Ag at 3.30–3.36 Å
Volume 143.8 Å³ per formula unit, formation energy -36 kcal/mol
Same arrangement of atoms: Mn3Ni4Sn

### MnPdAgIn
Space group F-43m (No. 216), 16 atoms in the conventional cell
Cell: a = 6.432 Å
Mn ×4 at 0.0000 0.0000 0.0000; neighbours 4 Pd at 2.79 Å, 4 Ag at 2.79 Å, 6 In at 3.22 Å
In ×4 at 0.0000 0.0000 0.5000; neighbours 4 Ag at 2.79 Å, 4 Pd at 2.79 Å, 6 Mn at 3.22 Å
Ag ×4 at 0.7500 0.7500 0.2500; neighbours 4 In at 2.79 Å, 4 Mn at 2.79 Å, 6 Pd at 3.22 Å
Pd ×4 at 0.7500 0.2500 0.2500; neighbours 4 In at 2.79 Å, 4 Mn at 2.79 Å, 6 Ag at 3.22 Å
Volume 66.5 Å³ per formula unit, formation energy -29 kcal/mol
Same arrangement of atoms: TiFeCoSi, CrFeCoSi, LiMgPtSb, VFeCoAs

### AgInMo2O8
Space group P1 (No. 1), 36 atoms in the conventional cell
Cell: a = 4.964 Å, b = 5.033 Å, c = 18.743 Å, α = 96.56 °, β = 96.78 °, γ = 90.67 °
In ×1 at 0.9613 0.4684 0.8453; neighbours 7 O at 2.03–2.38 Å
In ×1 at 0.6791 0.6703 0.3480; neighbours 6 O at 2.10–2.21 Å
In ×1 at 0.5840 0.0818 0.1410; neighbours 6 O at 2.12–2.22 Å
Ag ×1 at 0.7586 0.2279 0.5281; neighbours 5 O at 2.20–2.73 Å
Ag ×1 at 0.5094 0.5114 0.9917; neighbours 6 O at 2.29–2.71 Å
Ag ×1 at 0.2848 0.3330 0.6587; neighbours 6 O at 2.28–2.75 Å
Mo ×1 at 0.4037 0.9438 0.8159; neighbours 6 O at 1.76–2.27 Å
Mo ×1 at 0.1578 0.1497 0.2997; neighbours 6 O at 1.74–2.20 Å
Mo ×1 at 0.2387 0.7239 0.4862; neighbours 4 O at 1.73–1.81 Å
Mo ×1 at 0.0174 0.0190 0.9961; neighbours 4 O at 1.74–1.79 Å
Mo ×1 at 0.8215 0.8053 0.6982; neighbours 6 O at 1.73–2.46 Å
Mo ×1 at 0.1040 0.6006 0.1854; neighbours 6 O at 1.75–2.17 Å
O ×1 at 0.6688 0.5476 0.6378; neighbours 1 Mo at 1.73 Å, 2 Ag at 2.28–2.55 Å
O ×1 at 0.9520 0.0058 0.6408; neighbours 1 Mo at 1.73 Å, 2 Ag at 2.29–2.59 Å
O ×1 at 0.3181 0.4295 0.1287; neighbours 1 Mo at 1.75 Å, 1 In at 2.22 Å
O ×1 at 0.8407 0.7247 0.1286; neighbours 1 Mo at 1.75 Å, 1 In at 2.22 Å
O ×1 at 0.1178 0.4961 0.5380; neighbours 1 Mo at 1.73 Å, 2 Ag at 2.20–2.54 Å
O ×1 at 0.4016 0.9872 0.5427; neighbours 1 Mo at 1.73 Å, 2 Ag at 2.20–2.75 Å
O ×1 at 0.3010 0.9076 0.0522; neighbours 1 Mo at 1.79 Å, 1 In at 2.14 Å, 1 Ag at 2.48 Å
O ×1 at 0.7905 0.1829 0.0532; neighbours 1 Mo at 1.79 Å, 1 In at 2.14 Å, 1 Ag at 2.47 Å
O ×1 at 0.2899 0.7468 0.8842; neighbours 1 Mo at 1.84 Å, 1 In at 2.14 Å, 1 Ag at 2.59 Å
O ×1 at 0.6049 0.1963 0.8705; neighbours 1 Mo at 1.76 Å, 1 In at 2.35 Å, 1 Ag at 2.71 Å
O ×1 at 0.4196 0.0241 0.3550; neighbours 1 Mo at 1.74 Å, 1 In at 2.21 Å
O ×1 at 0.9449 0.3226 0.3549; neighbours 1 Mo at 1.74 Å, 1 In at 2.21 Å
O ×1 at 0.4717 0.5528 0.4308; neighbours 1 Mo at 1.81 Å, 1 In at 2.10 Å
O ×1 at 0.9613 0.8589 0.4311; neighbours 1 Mo at 1.81 Å, 1 In at 2.10 Å, 1 Ag at 2.73 Å
O ×1 at 0.1167 0.2667 0.9451; neighbours 1 Mo at 1.76 Å, 1 In at 2.29 Å, 1 Ag at 2.32 Å
O ×1 at 0.8443 0.7394 0.9475; neighbours 1 Mo at 1.74 Å, 1 Ag at 2.29 Å, 1 In at 2.36 Å
O ×1 at 0.0833 0.1176 0.7923; neighbours 2 Mo at 1.86–2.46 Å, 1 In at 2.06 Å
O ×1 at 0.6637 0.6736 0.7931; neighbours 2 Mo at 1.93–2.19 Å, 1 In at 2.03 Å
O ×1 at 0.9333 0.8273 0.2739; neighbours 2 Mo at 1.94–2.17 Å, 1 In at 2.19 Å
O ×1 at 0.3578 0.4494 0.2738; neighbours 2 Mo at 1.94–2.17 Å, 1 In at 2.19 Å
O ×1 at 0.1204 0.6407 0.7444; neighbours 2 Mo at 1.88–2.27 Å, 1 Ag at 2.33 Å, 1 In at 2.38 Å
O ×1 at 0.5244 0.0232 0.7244; neighbours 2 Mo at 1.92–1.96 Å, 1 Ag at 2.34 Å
O ×1 at 0.3270 0.9221 0.2093; neighbours 2 Mo at 1.93–2.19 Å, 1 In at 2.12 Å
O ×1 at 0.9041 0.3004 0.2093; neighbours 2 Mo at 1.92–2.20 Å, 1 In at 2.13 Å
Volume 153.9 Å³ per formula unit, formation energy -483 kcal/mol

### Na3AgIn2
Space group Fd-3m (No. 227), 96 atoms in the conventional cell, origin choice 2
Cell: a = 13.548 Å
Na ×48 at 0.6250 0.4220 0.1250; neighbours 4 In at 3.25–3.31 Å, 2 Ag at 3.34 Å, 8 Na at 3.50–3.89 Å
In ×32 at 0.2073 0.2073 0.7073; neighbours 3 Ag at 2.92 Å, 3 In at 3.15 Å, 6 Na at 3.25–3.31 Å
Ag ×16 at 0.0000 0.0000 0.5000; neighbours 6 In at 2.92 Å, 6 Na at 3.34 Å
Volume 155.4 Å³ per formula unit, formation energy -21 kcal/mol
Same arrangement of atoms: Cr3Ni2Si, V3Ni2Si, Na3AuIn2, Ni2Zn3Si

### NaAg2In
Space group Fm-3m (No. 225), 16 atoms in the conventional cell
Cell: a = 6.746 Å
Na ×4 at 0.0000 0.0000 0.0000; neighbours 8 Ag at 2.92 Å, 6 In at 3.37 Å
In ×4 at 0.5000 0.5000 0.5000; neighbours 8 Ag at 2.92 Å, 6 Na at 3.37 Å
Ag ×8 at 0.7500 0.2500 0.2500; neighbours 4 Na at 2.92 Å, 4 In at 2.92 Å, 6 Ag at 3.37 Å
Volume 76.8 Å³ per formula unit, formation energy -6 kcal/mol
Same arrangement of atoms: Ti2TcCo, Pd2ZnGa, Y2RuIr, MgSc2Tl

### Nd2AgIn
Space group Fm-3m (No. 225), 16 atoms in the conventional cell
Cell: a = 7.551 Å
Nd ×8 at 0.2500 0.7500 0.7500; neighbours 4 Ag at 3.27 Å, 4 In at 3.27 Å, 6 Nd at 3.78 Å
In ×4 at 0.0000 0.5000 0.5000; neighbours 8 Nd at 3.27 Å
Ag ×4 at 0.0000 0.0000 0.5000; neighbours 8 Nd at 3.27 Å
Volume 107.7 Å³ per formula unit, formation energy -39 kcal/mol
Same arrangement of atoms: Pm2AuSn, Er2ZnGa, Ca2PdPt, Ac2HgGe

---

# Relaxed crystal structures (±0.7 kcal/mol per atom)

### AgInO2
Space group R-3m (No. 166), 12 atoms in the conventional cell
Cell: a = 3.266 Å, c = 18.796 Å
In ×3 at 0.6667 0.3333 0.8333
Ag ×3 at 0.3333 0.6667 0.6667
O ×6 at 0.0000 0.0000 0.8901
Volume 57.9 Å³ per formula unit, formation energy -119 kcal/mol

### Ag3In2P3O12
Space group C2/c (No. 15), 80 atoms in the conventional cell
Cell: a = 12.531 Å, b = 12.793 Å, c = 6.587 Å, β = 113.59 °
In ×8 at 0.2276 0.1561 0.6535
Ag ×4 at 0.5000 0.4965 0.7500
Ag ×4 at 0.5000 0.7796 0.7500
Ag ×4 at 0.5000 0.0000 0.0000
P ×4 at 0.5000 0.2305 0.7500
P ×8 at 0.7598 0.8983 0.8633
O ×8 at 0.1758 0.8379 0.4198
O ×8 at 0.5908 0.8420 0.2206
O ×8 at 0.8318 0.9986 0.8711
O ×8 at 0.7592 0.1712 0.1690
O ×8 at 0.5521 0.6986 0.4555
O ×8 at 0.6378 0.0733 0.3341
Volume 241.9 Å³ per formula unit, formation energy -902 kcal/mol

### AgInP2O7
Space group P2_1/c (No. 14), 44 atoms in the conventional cell
Cell: a = 7.469 Å, b = 8.217 Å, c = 9.817 Å, β = 112.07 °
In ×4 at 0.2452 0.9961 0.7469
Ag ×4 at 0.7944 0.0283 0.8060
P ×4 at 0.5775 0.2485 0.9626
P ×4 at 0.1762 0.2875 0.9503
O ×4 at 0.6876 0.3682 0.9103
O ×4 at 0.6769 0.2174 0.1256
O ×4 at 0.5282 0.0925 0.8709
O ×4 at 0.0424 0.4118 0.8502
O ×4 at 0.1960 0.2940 0.1093
O ×4 at 0.1332 0.1130 0.8940
O ×4 at 0.3771 0.3375 0.9379
Volume 139.6 Å³ per formula unit, formation energy -548 kcal/mol